Lowest-energy products of mixtures of solids, 0 K (computed, machine-learned potential)

CeBr3 + BiBr3: no products of lower energy found

Li2Se + Ni: no products of lower energy found

Sb2O5 + MoO2 -> MoO3 + 2 SbO2
Formation energies (kJ/mol): Sb2O5 -1018; MoO2 -588; MoO3 -753; SbO2 -461.
ΔE = 1×(-753) + 2×(-461) − 1×(-1018) − 1×(-588) = -69 ± 16 kJ/mol

Tl2O + TiO2 -> Tl2TiO3
Formation energies (kJ/mol): Tl2O -162.5; TiO2 -948.7; Tl2TiO3 -1147.1.
ΔE = 1×(-1147.1) − 1×(-162.5) − 1×(-948.7) ≈ -36 ± 10 kJ/mol

ScCl3 + TbCl3: no products of lower energy found

HgI2 + BaI2: no products of lower energy found

PdF4 + Pb -> PdPbF4
Formation energies (kJ/mol): PdF4 -547; Pb 0; PdPbF4 -1065.
ΔE = 1×(-1065) − 1×(-547) − 1×(0) = -518 ± 11 kJ/mol

ScF3 + Xe: no products of lower energy found

ThBr4 + SnBr2: no products of lower energy found

11 TcBr4 + 22 Pd -> 19 PdBr2 + 2 TcBr3 + 3 Tc3Pd
Formation energies (kJ/mol): TcBr4 -208.96; Pd 0.00; PdBr2 -112.13; TcBr3 -166.85; Tc3Pd -39.65.
ΔE = 19×(-112.13) + 2×(-166.85) + 3×(-39.65) − 11×(-208.96) − 22×(0.00) ≈ -285 ± 80 kJ/mol


LuCl3 + CeCl3: no products of lower energy found

2 Sb2Te3 + 5 Os = OsTe2 + 4 OsSbTe
Formation energies (kcal/mol): Sb2Te3 -13.4; Os 0.0; OsTe2 -11.8; OsSbTe -10.6.
ΔE = 1×(-11.8) + 4×(-10.6) − 2×(-13.4) − 5×(0.0) ≈ -27 ± 13 kcal/mol

ErF3 + NdF3: no products of lower energy found

La2Te3 + Hf: no products of lower energy found

La2Se3 + 2 PuSe2 = 2 LaSe2 + Pu2Se3
Formation energies (kcal/mol): La2Se3 -265.5; PuSe2 -116.7; LaSe2 -138.9; Pu2Se3 -227.4.
ΔE = 2×(-138.9) + 1×(-227.4) − 1×(-265.5) − 2×(-116.7) ≈ -6 ± 8 kcal/mol

3 FeBr2 + 2 Nd = 3 Fe + 2 NdBr3
Formation energies (kcal/mol): FeBr2 -56; Nd 0; Fe 0; NdBr3 -201.
ΔE = 3×(0) + 2×(-201) − 3×(-56) − 2×(0) = -234 ± 5 kcal/mol

SbI3 + HoI3: no products of lower energy found

CdSe + Pr2Se3: no products of lower energy found

Tc2O7 + 3 Pb = 3 PbO + 2 TcO2
Formation energies (kcal/mol): Tc2O7 -253; Pb 0; PbO -52; TcO2 -107.
ΔE = 3×(-52) + 2×(-107) − 1×(-253) − 3×(0) = -117 ± 5 kcal/mol

PtCl2 + Mn = Pt + MnCl2
Formation energies (kcal/mol): PtCl2 -32; Mn 0; Pt 0; MnCl2 -118.
ΔE = 1×(0) + 1×(-118) − 1×(-32) − 1×(0) = -86 ± 1.8 kcal/mol